## Relaxed crystal structures (calculated, ±0.7 kcal/mol per atom)

### KCrF3
Space group C2/m (No. 12), 20 atoms in the conventional cell
Cell: a = 7.899 Å, b = 8.586 Å, c = 5.774 Å, β = 133.09 °
K ×4 at 0.0000 0.2478 0.0000; neighbours 12 F at 2.72–3.29 Å
Cr ×2 at 0.5000 0.0000 0.5000; neighbours 6 F at 1.97–2.32 Å
Cr ×2 at 0.0000 0.0000 0.5000; neighbours 6 F at 1.98–2.30 Å
F ×4 at 0.0000 0.2302 0.5000; neighbours 2 Cr at 1.98–2.32 Å, 4 K at 2.89 Å
F ×4 at 0.8127 0.5000 0.0397; neighbours 2 Cr at 1.97–2.30 Å, 4 K at 2.72–3.15 Å
F ×4 at 0.7059 0.5000 0.4113; neighbours 2 Cr at 2.01 Å, 4 K at 2.74–3.29 Å
Volume 71.5 Å³ per formula unit, formation energy -331 kcal/mol

### K2CrF5
Space group Pbcn (No. 60), 128 atoms in the conventional cell
Cell: a = 7.265 Å, b = 12.737 Å, c = 20.059 Å
K ×4 at 0.5000 0.5785 0.2500; neighbours 9 F at 2.59–3.13 Å
K ×4 at 0.5000 0.0394 0.2500; neighbours 11 F at 2.66–3.07 Å
K ×8 at 0.6387 0.2920 0.1643; neighbours 11 F at 2.60–3.18 Å
K ×8 at 0.0118 0.2693 0.0067; neighbours 10 F at 2.61–2.98 Å
K ×8 at 0.8484 0.0214 0.4163; neighbours 11 F at 2.69–3.34 Å
Cr ×8 at 0.6644 0.0017 0.0777; neighbours 6 F at 1.86–1.96 Å
Cr ×8 at 0.8401 0.3063 0.3284; neighbours 6 F at 1.86–1.97 Å
F ×8 at 0.7176 0.3804 0.0412; neighbours 1 Cr at 1.91 Å, 5 K at 2.61–3.34 Å
F ×8 at 0.6974 0.4200 0.2959; neighbours 1 Cr at 1.90 Å, 5 K at 2.64–3.13 Å
F ×8 at 0.0035 0.2010 0.1394; neighbours 1 Cr at 1.87 Å, 4 K at 2.71–2.94 Å
F ×8 at 0.6842 0.4960 0.1524; neighbours 1 Cr at 1.86 Å, 4 K at 2.59–3.07 Å
F ×4 at 0.5000 0.0000 0.0000; neighbours 2 Cr at 1.96 Å, 4 K at 2.94–3.05 Å
F ×4 at 0.5000 0.8241 0.2500; neighbours 2 Cr at 1.97 Å, 4 K at 2.74–3.16 Å
F ×8 at 0.6916 0.2996 0.4041; neighbours 1 Cr at 1.86 Å, 4 K at 2.68–2.85 Å
F ×8 at 0.5282 0.1139 0.1117; neighbours 1 Cr at 1.87 Å, 4 K at 2.63–3.03 Å
F ×8 at 0.7021 0.2071 0.2800; neighbours 1 Cr at 1.88 Å, 4 K at 2.60–2.92 Å
F ×8 at 0.0087 0.4088 0.1240; neighbours 2 Cr at 1.96 Å, 4 K at 2.95–3.18 Å
F ×8 at 0.8227 0.0891 0.0300; neighbours 1 Cr at 1.86 Å, 4 K at 2.69–2.98 Å
Volume 116.0 Å³ per formula unit, formation energy -572 kcal/mol

### K5Cr10F31
Space group C2/m (No. 12), 368 atoms in the conventional cell
Cell: a = 21.354 Å, b = 7.554 Å, c = 32.574 Å, β = 108.95 °
K: neighbours 8 to 11 F at 2.55–3.39 Å
Cr: neighbours 5 to 6 F at 1.85–2.37 Å
F: neighbours 1 to 2 Cr at 1.85–2.37 Å, 0 to 2 K at 2.55–3.39 Å
Volume 621.2 Å³ per formula unit, formation energy -3152 kcal/mol

### K2LiCrF6
Space group Fm-3m (No. 225), 40 atoms in the conventional cell
Cell: a = 7.898 Å
K ×8 at 0.7500 0.7500 0.2500; neighbours 12 F at 2.79 Å
Li ×4 at 0.0000 0.0000 0.5000; neighbours 6 F at 2.04 Å
Cr ×4 at 0.5000 0.0000 0.5000; neighbours 6 F at 1.91 Å
F ×24 at 0.7412 0.0000 0.5000; neighbours 1 Cr at 1.91 Å, 1 Li at 2.04 Å, 4 K at 2.79 Å
Volume 123.2 Å³ per formula unit, formation energy -729 kcal/mol
Same arrangement of atoms: K2AgPrCl6, Sr2GaReO6, Rb2LiTbCl6, Cs2NaInI6


## K2Cr2O7 polymorphs (±7 meV/atom)

a) C2/m, 163.3 Å³ per formula unit, energy above the lowest 231 meV/atom; a = 13.721 Å, b = 5.980 Å, c = 8.077 Å, β = 99.7 °
   K: 10 to 11 O at 2.64–3.32 Å
   Cr: 4 O at 1.61–1.84 Å
   O: 1 to 2 Cr at 1.61–1.84 Å, 2 to 4 K at 2.64–3.32 Å, 0 to 1 O at 1.48 Å
b) P-1, 178.7 Å³ per formula unit, energy above the lowest 11 meV/atom; a = 6.303 Å, b = 7.337 Å, c = 8.055 Å, α = 106.0 °, β = 91.4 °, γ = 92.8 °
   K: 9 O at 2.71–3.41 Å
   Cr: 4 O at 1.61–1.79 Å
   O: 1 to 2 Cr at 1.61–1.79 Å, 2 to 3 K at 2.71–3.41 Å
c) C2/c, 173.3 Å³ per formula unit, energy above the lowest 1 meV/atom; a = 12.870 Å, b = 7.279 Å, c = 7.407 Å, β = 92.4 °
   K: 9 O at 2.73–3.47 Å
   Cr: 4 O at 1.61–1.78 Å
   O: 1 to 2 Cr at 1.61–1.78 Å, 0 to 3 K at 2.73–3.47 Å
d) P-1, 175.9 Å³ per formula unit, energy above the lowest 0 meV/atom; a = 7.311 Å, b = 7.356 Å, c = 13.305 Å, α = 95.5 °, β = 98.8 °, γ = 90.8 °
   K: 8 to 10 O at 2.67–3.48 Å
   Cr: 4 O at 1.61–1.79 Å
   O: 1 to 2 Cr at 1.61–1.79 Å, 1 to 3 K at 2.67–3.48 Å


## Relaxed crystal structure (±3 kJ/mol per atom)

### K2Cr2O7
Space group C2/c (No. 15), 44 atoms in the conventional cell
Cell: a = 12.870 Å, b = 7.279 Å, c = 7.407 Å, β = 92.39 °
K ×8 at 0.6440 0.6480 0.3602; neighbours 9 O at 2.73–3.47 Å
Cr ×8 at 0.8963 0.6733 0.1314; neighbours 4 O at 1.61–1.78 Å
O ×8 at 0.9421 0.8096 0.9804; neighbours 1 Cr at 1.62 Å, 3 K at 2.73–2.97 Å
O ×8 at 0.8347 0.7972 0.2743; neighbours 1 Cr at 1.62 Å, 3 K at 2.74–2.78 Å
O ×4 at 0.0000 0.5572 0.2500; neighbours 2 Cr at 1.78 Å
O ×8 at 0.8196 0.5211 0.0404; neighbours 1 Cr at 1.61 Å, 3 K at 2.85–3.47 Å
Volume 173.3 Å³ per formula unit, formation energy -2052 kJ/mol


## K3NaCr2O8 polymorphs (±7 meV/atom)

1) C2/c, 217.5 Å³ per formula unit, relative energy 0 meV/atom; a = 10.022 Å, b = 5.812 Å, c = 14.937 Å, β = 90.4 °
   K (0.672, 0.978, 0.415): 9 O at 2.60–3.01 Å
   K (0.500, 0.441, 0.250): 10 O at 2.75–3.33 Å
   Na (0.000, 0.000, 0.000): 6 O at 2.33–2.38 Å
   Cr (0.662, 0.982, 0.136): 4 O at 1.63–1.66 Å
   O (0.673, 0.042, 0.242): 1 Cr at 1.63 Å, 3 K at 2.60–3.33 Å
   O (0.582, 0.193, 0.084): 1 Cr at 1.66 Å, 1 Na at 2.33 Å, 4 K at 2.84–2.98 Å
   O (0.581, 0.738, 0.118): 1 Cr at 1.65 Å, 1 Na at 2.38 Å, 3 K at 2.75–2.94 Å
   O (0.813, 0.963, 0.091): 1 Cr at 1.66 Å, 1 Na at 2.34 Å, 4 K at 2.83–3.01 Å
2) P-3m1, 217.0 Å³ per formula unit, relative energy 2 meV/atom; a = 5.792 Å, c = 7.468 Å
   K (0.000, 0.000, 0.500): 12 O at 2.88–3.34 Å
   K (0.667, 0.333, 0.159): 10 O at 2.58–3.09 Å
   Na (0.000, 0.000, 0.000): 6 O at 2.33 Å
   Cr (0.667, 0.333, 0.722): 4 O at 1.63–1.66 Å
   O (0.358, 0.179, 0.801): 1 Cr at 1.66 Å, 1 Na at 2.33 Å, 4 K at 2.88–3.09 Å
   O (0.333, 0.667, 0.496): 1 Cr at 1.63 Å, 4 K at 2.58–3.34 Å


## Relaxed crystal structure (±5 kJ/mol per atom)

KCrN2
Space group Pbca (No. 61), 64 atoms in the conventional cell
Cell: a = 5.686 Å, b = 11.455 Å, c = 15.390 Å
K ×8 at 0.7477 0.0001 0.4319; neighbours 10 N at 2.97–3.35 Å
K ×8 at 0.8696 0.2511 0.3036; neighbours 8 N at 2.81–3.60 Å
Cr ×8 at 0.2469 0.0008 0.3166; neighbours 4 N at 1.75 Å
Cr ×8 at 0.3266 0.2509 0.4440; neighbours 4 N at 1.76–1.80 Å
N ×8 at 0.6381 0.2510 0.4649; neighbours 2 Cr at 1.77–1.80 Å, 3 K at 2.81–2.98 Å
N ×8 at 0.2577 0.3767 0.3833; neighbours 2 Cr at 1.75 Å, 5 K at 2.91–3.29 Å
N ×8 at 0.2602 0.1270 0.3809; neighbours 2 Cr at 1.75 Å, 5 K at 2.89–3.35 Å
N ×8 at 0.0079 0.4997 0.2477; neighbours 2 Cr at 1.75 Å, 5 K at 3.07–3.60 Å
Volume 62.7 Å³ per formula unit, formation energy -120 kJ/mol


## K2MgCr2H4O10 polymorphs (±7 meV/atom)

A) P-1, 230.3 Å³ per formula unit, relative energy 0 meV/atom; a = 5.644 Å, b = 6.367 Å, c = 7.470 Å, α = 110.2 °, β = 95.7 °, γ = 109.5 °
   K: 9 O at 2.72–3.42 Å
   Mg: 6 O at 2.05–2.10 Å
   Cr: 4 O at 1.61–1.67 Å
   H: 1 O at 0.98 Å
   O: 0 to 1 Cr at 1.61–1.67 Å, 1 to 2 K at 2.72–3.42 Å, 0 to 2 H at 0.98 Å, 0 to 1 Mg at 2.05–2.10 Å

B) P1, 217.6 Å³ per formula unit, relative energy 308 meV/atom; a = 5.318 Å, b = 5.445 Å, c = 8.750 Å, α = 78.8 °, β = 82.7 °, γ = 61.2 °
   K: 9 to 10 O at 2.65–3.54 Å
   Mg: 5 O at 1.94–2.20 Å
   Cr: 5 to 6 O at 1.72–2.23 Å
   H: 1 O at 0.97–1.03 Å
   O: 0 to 2 H at 0.97–1.03 Å, 0 to 2 Cr at 1.72–2.23 Å, 1 to 4 K at 2.65–3.54 Å, 0 to 1 O at 1.48 Å, 0 to 1 Mg at 1.94–2.20 Å